Relaxed crystal structures (computed, from a machine-learned potential, ±0.03 eV per atom)

ZnMnSi4O10
Space group P4/ncc (No. 130), 64 atoms in the conventional cell, origin choice 2
Cell: a = 7.263 Å, c = 14.705 Å
Mn ×4 at 0.7500 0.7500 0.5562; neighbours 4 O at 2.12 Å
Zn ×4 at 0.7500 0.2500 0.5000; neighbours 4 O at 2.05 Å
Si ×16 at 0.4028 0.9860 0.6451; neighbours 4 O at 1.60–1.61 Å
O ×16 at 0.4730 0.8339 0.5745; neighbours 1 Si at 1.60 Å, 1 Zn at 2.05 Å, 1 Mn at 2.12 Å
O ×16 at 0.5067 0.8153 0.3738; neighbours 2 Si at 1.61 Å
O ×8 at 0.9335 0.4335 0.2500; neighbours 2 Si at 1.60 Å
Volume 193.9 Å³ per formula unit, formation energy -45.31 eV per formula unit
Same arrangement of atoms: ZnCoSi4O10, MgWSi4O10, MgCrSi4O10, ZnFeSi4O10

NdSiO4
Space group I4_1/amd (No. 141), 24 atoms in the conventional cell, origin choice 2
Cell: a = 6.932 Å, c = 6.178 Å
Nd ×4 at 0.5000 0.7500 0.8750; neighbours 8 O at 2.28–2.38 Å
Si ×4 at 0.0000 0.7500 0.1250; neighbours 4 O at 1.63 Å
O ×16 at 0.5000 0.0713 0.7958; neighbours 1 Si at 1.63 Å, 2 Nd at 2.28–2.38 Å
Volume 74.2 Å³ per formula unit, formation energy -18.40 eV per formula unit
Same arrangement of atoms: BaWO4, LaPO4, BiVO4, YPO4

K4MgV4O10
Space group P1 (No. 1), 19 atoms in the conventional cell
Cell: a = 5.999 Å, b = 6.230 Å, c = 8.555 Å, α = 101.03 °, β = 106.85 °, γ = 104.90 °
K ×1 at 0.6041 0.1356 0.2248; neighbours 9 O at 2.67–3.21 Å
K ×1 at 0.3994 0.7989 0.7679; neighbours 8 O at 2.63–3.38 Å
K ×1 at 0.0646 0.5720 0.2373; neighbours 9 O at 2.65–3.50 Å
K ×1 at 0.8290 0.4651 0.7875; neighbours 8 O at 2.52–3.54 Å
Mg ×1 at 0.1477 0.1680 0.7432; neighbours 4 O at 1.89–2.02 Å
V ×1 at 0.9746 0.0198 0.9976; neighbours 5 O at 1.64–2.08 Å
V ×1 at 0.4901 0.5763 0.0756; neighbours 4 O at 1.74–2.00 Å
V ×1 at 0.2345 0.1310 0.4520; neighbours 4 O at 1.72–1.87 Å
V ×1 at 0.6894 0.8213 0.5016; neighbours 4 O at 1.81–1.97 Å
O ×1 at 0.2815 0.2441 0.9836; neighbours 1 Mg at 1.89 Å, 2 V at 1.99–2.06 Å, 4 K at 2.71–3.50 Å
O ×1 at 0.2786 0.7221 0.0290; neighbours 1 V at 1.74 Å, 4 K at 2.63–2.72 Å
O ×1 at 0.7913 0.1767 0.9741; neighbours 1 V at 1.64 Å, 4 K at 2.63–2.74 Å
O ×1 at 0.7664 0.7460 0.0258; neighbours 2 V at 1.93 Å, 4 K at 2.60–3.21 Å
O ×1 at 0.1476 0.1526 0.2473; neighbours 2 V at 1.72–1.98 Å, 4 K at 2.79–3.50 Å
O ×1 at 0.9014 0.8792 0.7401; neighbours 2 V at 1.97–2.08 Å, 1 Mg at 2.00 Å, 3 K at 2.63–3.10 Å
O ×1 at 0.6295 0.5837 0.3199; neighbours 2 V at 1.81–2.00 Å, 3 K at 2.71–3.23 Å
O ×1 at 0.3686 0.3597 0.6468; neighbours 1 V at 1.78 Å, 1 Mg at 2.02 Å, 2 K at 2.52–2.67 Å
O ×1 at 0.9393 0.0749 0.4953; neighbours 2 V at 1.87–1.90 Å, 1 Mg at 2.00 Å, 2 K at 2.75–3.47 Å
O ×1 at 0.4154 0.9354 0.4850; neighbours 2 V at 1.84–1.93 Å, 4 K at 2.68–3.54 Å
Volume 283.2 Å³ per formula unit, formation energy -41.54 eV per formula unit